# Crystal structures (calculated, ±0.05 eV/atom)

Cr3N4
Space group P6_3/m (No. 176), 14 atoms in the conventional cell
Cell: a = 7.992 Å, c = 3.132 Å
Cr ×6 at 0.8227 0.2255 0.2500; neighbours 4 N at 1.82–1.85 Å
N ×2 at 0.6667 0.3333 0.2500; neighbours 3 Cr at 1.84 Å
N ×6 at 0.6679 0.9640 0.2500; neighbours 3 Cr at 1.82–1.85 Å
Volume 86.6 Å³ per formula unit, formation energy -0.076 eV/atom

CrN2
Space group Pnnm (No. 58), 6 atoms in the conventional cell
Cell: a = 3.875 Å, b = 4.798 Å, c = 2.786 Å
Cr ×2 at 0.0000 0.0000 0.5000; neighbours 6 N at 2.03 Å
N ×4 at 0.1330 0.5903 0.5000; neighbours 1 N at 1.35 Å, 3 Cr at 2.03 Å
Volume 25.9 Å³ per formula unit, formation energy 0.017 eV/atom

CrN2
Space group P1 (No. 1), 72 atoms in the conventional cell
Cell: a = 5.255 Å, b = 7.897 Å, c = 26.482 Å, α = 88.13 °, β = 86.95 °, γ = 79.67 °
Cr: neighbours 4 to 5 N at 1.64–2.28 Å, 0 to 1 Cr at 2.52–2.60 Å
N: neighbours 0 to 1 N at 1.10–1.27 Å, 0 to 4 Cr at 1.64–2.28 Å
Volume 45.0 Å³ per formula unit, formation energy 0.283 eV/atom

Cr3N4
Space group P6_3/m (No. 176), 42 atoms in the conventional cell
Cell: a = 8.459 Å, c = 8.712 Å
Cr ×6 at 0.2878 0.3392 0.7500; neighbours 4 N at 1.80–1.86 Å
Cr ×12 at 0.3148 0.3466 0.3997; neighbours 4 N at 1.83–1.87 Å, 1 Cr at 2.61 Å
N ×6 at 0.5318 0.4899 0.7500; neighbours 3 Cr at 1.80–1.87 Å
N ×12 at 0.2094 0.3902 0.9327; neighbours 3 Cr at 1.83–1.86 Å
N ×6 at 0.1385 0.2419 0.2500; neighbours 3 Cr at 1.83 Å
Volume 90.0 Å³ per formula unit, formation energy 0.056 eV/atom

CrN2
Space group Cmc2_1 (No. 36), 24 atoms in the conventional cell
Cell: a = 5.726 Å, b = 9.840 Å, c = 9.162 Å
Cr ×4 at 0.0000 0.3228 0.0566; neighbours 4 N at 1.63–1.88 Å
Cr ×4 at 0.0000 0.6598 0.9376; neighbours 4 N at 1.62–1.86 Å
N ×4 at 0.0000 0.6609 0.7606; neighbours 2 Cr at 1.62–1.88 Å
N ×8 at 0.2507 0.7399 0.9996; neighbours 2 Cr at 1.73 Å
N ×4 at 0.0000 0.4780 0.9953; neighbours 2 Cr at 1.63–1.86 Å
Volume 64.5 Å³ per formula unit, formation energy 0.523 eV/atom

CrN2
Space group P1 (No. 1), 72 atoms in the conventional cell
Cell: a = 8.033 Å, b = 12.691 Å, c = 12.697 Å, α = 99.28 °, β = 106.22 °, γ = 106.71 °
Cr: neighbours 4 to 5 N at 1.56–2.56 Å, 0 to 2 Cr at 2.47–2.61 Å
N: neighbours 0 to 3 Cr at 1.56–2.56 Å, 0 to 1 N at 1.09 Å
Volume 47.9 Å³ per formula unit, formation energy 0.431 eV/atom

Na2CrN2
Space group P1 (No. 1), 5 atoms in the conventional cell
Cell: a = 2.974 Å, b = 3.034 Å, c = 8.752 Å, α = 89.77 °, β = 89.75 °, γ = 60.69 °
Na ×1 at 0.3176 0.3571 0.2990; neighbours 3 N at 2.33 Å
Na ×1 at 0.6606 0.6864 0.7001; neighbours 3 N at 2.35 Å
Cr ×1 at 0.0475 0.9057 0.9989; neighbours 6 N at 1.81–2.37 Å
N ×1 at 0.3285 0.3456 0.8809; neighbours 3 Cr at 1.81–2.15 Å, 3 Na at 2.35 Å
N ×1 at 0.6458 0.7052 0.1211; neighbours 3 Cr at 1.91–2.37 Å, 3 Na at 2.33 Å
Volume 68.9 Å³ per formula unit, formation energy -0.073 eV/atom

NaCrN2
Space group I-42d (No. 122), 16 atoms in the conventional cell
Cell: a = 5.082 Å, c = 8.203 Å
Na ×4 at 0.5000 0.0000 0.2500; neighbours 4 N at 2.46 Å
Cr ×4 at 0.0000 0.5000 0.2500; neighbours 4 N at 1.78 Å
N ×8 at 0.1382 0.7500 0.1250; neighbours 2 Cr at 1.78 Å, 2 Na at 2.46 Å
Volume 53.0 Å³ per formula unit, formation energy -0.241 eV/atom